## Relaxed crystal structures (computed, from a machine-learned potential, ±0.03 eV/atom)

NiLaCrO6
Space group P1 (No. 1), 9 atoms in the conventional cell
Cell: a = 4.543 Å, b = 4.553 Å, c = 6.954 Å, α = 86.15 °, β = 74.46 °, γ = 73.64 °
La ×1 at 0.7133 0.4212 0.2348; neighbours 7 O at 2.35–2.74 Å
Cr ×1 at 0.0115 0.3937 0.6775; neighbours 4 O at 1.63–1.69 Å
Ni ×1 at 0.4994 0.0159 0.9660; neighbours 4 O at 1.73–1.91 Å
O ×1 at 0.2788 0.3398 0.1076; neighbours 1 Ni at 1.73 Å, 2 La at 2.41–2.49 Å
O ×1 at 0.2186 0.5879 0.5209; neighbours 1 Cr at 1.63 Å, 1 La at 2.54 Å
O ×1 at 0.8432 0.2285 0.5515; neighbours 1 Cr at 1.64 Å, 1 La at 2.47 Å
O ×1 at 0.2385 0.1194 0.7833; neighbours 1 Cr at 1.65 Å, 1 Ni at 1.91 Å
O ×1 at 0.7335 0.9259 0.1460; neighbours 1 Ni at 1.81 Å, 2 La at 2.35 Å
O ×1 at 0.7235 0.6257 0.8538; neighbours 1 Cr at 1.69 Å, 1 Ni at 1.88 Å, 1 La at 2.74 Å
Volume 133.0 Å³ per formula unit, formation energy -1.928 eV/atom

---

La2CrO6
Space group C2/c (No. 15), 36 atoms in the conventional cell
Cell: a = 14.381 Å, b = 4.384 Å, c = 8.408 Å, β = 107.26 °
La ×8 at 0.8305 0.4912 0.9154; neighbours 9 O at 2.37–3.27 Å
Cr ×4 at 0.0000 0.0418 0.7500; neighbours 4 O at 1.64–1.65 Å
O ×8 at 0.7429 0.5193 0.1214; neighbours 4 La at 2.37–2.45 Å
O ×8 at 0.9987 0.7347 0.0911; neighbours 1 Cr at 1.65 Å, 2 La at 2.66 Å
O ×8 at 0.9018 0.8302 0.7024; neighbours 1 Cr at 1.64 Å, 3 La at 2.72–3.27 Å
Volume 126.6 Å³ per formula unit, formation energy -2.978 eV/atom

---

LaCrSbO6
Space group Cm (No. 8), 18 atoms in the conventional cell
Cell: a = 9.333 Å, b = 5.378 Å, c = 5.409 Å, β = 124.78 °
La ×2 at 0.7401 0.0000 0.7564; neighbours 12 O at 2.38–3.03 Å
Cr ×2 at 0.9885 0.5000 0.0042; neighbours 6 O at 1.86–1.96 Å
Sb ×2 at 0.4905 0.5000 0.5038; neighbours 6 O at 1.94–1.98 Å
O ×2 at 0.7406 0.0000 0.3164; neighbours 1 Sb at 1.94 Å, 1 Cr at 1.96 Å, 2 La at 2.38–3.03 Å
O ×4 at 0.9569 0.7485 0.2075; neighbours 1 Cr at 1.86 Å, 1 Sb at 1.98 Å, 2 La at 2.50–2.94 Å
O ×4 at 0.5236 0.7571 0.7881; neighbours 1 Cr at 1.90 Å, 1 Sb at 1.96 Å, 2 La at 2.49–2.90 Å
O ×2 at 0.7399 0.5000 0.6881; neighbours 1 Sb at 1.94 Å, 1 Cr at 1.94 Å, 2 La at 2.71 Å
Volume 111.5 Å³ per formula unit, formation energy -2.245 eV/atom